# Relaxed crystal structures (computed, ±0.03 eV/atom)

BaSrLaBiO6
Space group Pc (No. 7), 20 atoms in the conventional cell
Cell: a = 6.008 Å, b = 6.226 Å, c = 10.455 Å, β = 124.81 °
Ba ×2 at 0.7606 0.7849 0.7522; neighbours 9 O at 2.60–3.53 Å
Sr ×2 at 0.5009 0.7627 0.0030; neighbours 6 O at 2.40–2.47 Å
La ×2 at 0.2325 0.3116 0.7543; neighbours 8 O at 2.40–3.25 Å
Bi ×2 at 0.9991 0.2481 0.9998; neighbours 6 O at 2.08–2.12 Å
O ×2 at 0.9110 0.9583 0.0670; neighbours 1 Bi at 2.11 Å, 1 La at 2.46 Å, 1 Sr at 2.47 Å, 2 Ba at 3.02–3.07 Å
O ×2 at 0.1371 0.4910 0.4343; neighbours 1 Bi at 2.11 Å, 1 Sr at 2.45 Å, 2 La at 2.57–3.25 Å, 1 Ba at 2.60 Å
O ×2 at 0.7804 0.4547 0.0462; neighbours 1 Bi at 2.08 Å, 1 Sr at 2.42 Å, 1 Ba at 2.68 Å, 2 La at 2.74–3.08 Å
O ×2 at 0.2234 0.9228 0.4376; neighbours 1 Bi at 2.09 Å, 1 Sr at 2.40 Å, 1 La at 2.43 Å, 2 Ba at 2.94–3.14 Å
O ×2 at 0.3173 0.6913 0.7309; neighbours 1 Bi at 2.09 Å, 1 Sr at 2.43 Å, 1 La at 2.46 Å, 2 Ba at 2.61–3.53 Å
O ×2 at 0.6376 0.2110 0.7747; neighbours 1 Bi at 2.12 Å, 1 La at 2.40 Å, 1 Sr at 2.47 Å, 1 Ba at 2.80 Å
Volume 160.5 Å³ per formula unit, formation energy -2.616 eV/atom

BaSrLaBiO6
Space group F-43m (No. 216), 40 atoms in the conventional cell
Cell: a = 8.655 Å
Ba ×4 at 0.5000 0.5000 0.0000; neighbours 12 O at 3.06 Å
Sr ×4 at 0.7500 0.2500 0.7500; neighbours 6 O at 2.29 Å
La ×4 at 0.5000 0.0000 0.0000; neighbours 12 O at 3.06 Å
Bi ×4 at 0.2500 0.2500 0.7500; neighbours 6 O at 2.04 Å
O ×24 at 0.7500 0.2500 0.0142; neighbours 1 Bi at 2.04 Å, 1 Sr at 2.29 Å, 2 La at 3.06 Å, 2 Ba at 3.06 Å
Volume 162.1 Å³ per formula unit, formation energy -2.355 eV/atom
Same arrangement of atoms: NaLaZrNbO6, EuHfSnVO6, BaCaInNbO6, NaEuHfSbO6

BaSrLaBiO6
Space group P222 (No. 16), 40 atoms in the conventional cell
Cell: a = 8.635 Å, b = 8.687 Å, c = 8.694 Å
Ba ×1 at 0.0000 0.5000 0.0000; neighbours 12 O at 2.94–3.17 Å
Ba ×1 at 0.5000 0.0000 0.5000; neighbours 12 O at 2.89–3.25 Å
Ba ×1 at 0.5000 0.0000 0.0000; neighbours 12 O at 2.73–3.64 Å
Ba ×1 at 0.5000 0.5000 0.0000; neighbours 12 O at 2.70–3.53 Å
Sr ×1 at 0.5000 0.5000 0.5000; neighbours 8 O at 2.52–3.26 Å
Sr ×1 at 0.0000 0.0000 0.5000; neighbours 8 O at 2.58–3.15 Å
Sr ×1 at 0.0000 0.0000 0.0000; neighbours 8 O at 2.51–3.29 Å
Sr ×1 at 0.0000 0.5000 0.5000; neighbours 8 O at 2.61–2.95 Å
La ×4 at 0.7512 0.2504 0.7483; neighbours 6 O at 2.34–2.39 Å
Bi ×4 at 0.2462 0.7508 0.2527; neighbours 6 O at 2.08–2.10 Å
O ×4 at 0.8013 0.5160 0.7257; neighbours 1 Bi at 2.09 Å, 1 La at 2.36 Å, 2 Sr at 2.61–3.26 Å, 2 Ba at 2.94–3.53 Å
O ×4 at 0.0146 0.2054 0.7983; neighbours 1 Bi at 2.08 Å, 1 La at 2.35 Å, 2 Sr at 2.51–3.15 Å, 1 Ba at 3.10 Å
O ×4 at 0.7123 0.2731 0.0166; neighbours 1 Bi at 2.09 Å, 1 La at 2.36 Å, 3 Ba at 2.70–3.17 Å
O ×4 at 0.7048 0.9851 0.7618; neighbours 1 Bi at 2.08 Å, 1 La at 2.34 Å, 2 Ba at 2.73–2.89 Å, 1 Sr at 3.29 Å
O ×4 at 0.4815 0.2927 0.7015; neighbours 1 Bi at 2.10 Å, 1 La at 2.39 Å, 1 Sr at 2.52 Å, 3 Ba at 3.09–3.64 Å
O ×4 at 0.8029 0.2224 0.4856; neighbours 1 Bi at 2.08 Å, 1 La at 2.34 Å, 2 Sr at 2.58–2.95 Å, 1 Ba at 3.25 Å
Volume 163.0 Å³ per formula unit, formation energy -2.610 eV/atom

LiBaBiNbO6
Space group F-43m (No. 216), 40 atoms in the conventional cell
Cell: a = 8.305 Å
Ba ×4 at 0.0000 0.0000 0.0000; neighbours 12 O at 2.94 Å
Li ×4 at 0.5000 0.0000 0.0000
Nb ×4 at 0.2500 0.2500 0.2500; neighbours 6 O at 1.97 Å
Bi ×4 at 0.7500 0.2500 0.2500; neighbours 6 O at 2.18 Å
O ×24 at 0.0125 0.2500 0.2500; neighbours 1 Nb at 1.97 Å, 1 Bi at 2.18 Å, 2 Ba at 2.94 Å
Volume 143.2 Å³ per formula unit, formation energy -2.183 eV/atom